LiAl2V4O8 polymorphs (computed, from a machine-learned potential, ±2 kcal/mol)

a) P1, 145.4 Å³ per formula unit, energy above the lowest 0.0 kcal/mol; a = 5.707 Å, b = 5.769 Å, c = 5.799 Å, α = 60.7 °, β = 60.9 °, γ = 75.8 °
   Li: 4 O at 1.79–2.01 Å
   Al: 4 to 6 O at 1.73–2.09 Å
   V: 6 O at 1.96–2.28 Å, 2 to 3 V at 2.48–2.69 Å
   O: 0 to 1 Li at 1.79–2.01 Å, 2 to 4 V at 1.96–2.28 Å, 0 to 2 Al at 1.73–2.09 Å

b) Imm2, 141.7 Å³ per formula unit, energy above the lowest 117.4 kcal/mol; a = 5.901 Å, b = 5.930 Å, c = 8.101 Å
   Li: 4 O at 1.78–1.82 Å
   Al: 6 O at 1.86–2.00 Å
   V: 6 O at 1.95–2.45 Å, 3 V at 2.37–2.55 Å
   O: 1 to 2 Al at 1.86–2.00 Å, 3 V at 1.95–2.45 Å, 0 to 1 Li at 1.78–1.82 Å

c) C2/m, 138.7 Å³ per formula unit, energy above the lowest 0.2 kcal/mol; a = 9.945 Å, b = 5.746 Å, c = 5.942 Å, β = 125.2 °
   Li: 6 O at 2.01–2.06 Å
   Al: 6 O at 1.89–1.96 Å
   V: 6 O at 1.96–2.19 Å, 0 to 4 V at 2.87 Å
   O: 1 to 2 Al at 1.89–1.96 Å, 3 V at 1.96–2.19 Å, 0 to 1 Li at 2.01–2.06 Å

* * *

LiAl3 polymorphs (±7 meV/atom)

1) Pm-3m, 64.4 Å³ per formula unit, relative energy 0 meV/atom; a = 4.009 Å
   Li (0.500, 0.500, 0.500): 12 Al at 2.83 Å
   Al (0.000, 0.000, 0.500): 4 Li at 2.83 Å, 8 Al at 2.83 Å

2) I4/mmm, 64.8 Å³ per formula unit, relative energy 16 meV/atom; a = 4.010 Å, c = 8.056 Å
   Li (0.500, 0.500, 0.500): 12 Al at 2.84 Å
   Al (0.500, 0.000, 0.750): 8 Al at 2.84 Å, 4 Li at 2.84 Å
   Al (0.500, 0.500, 0.000): 4 Li at 2.84 Å, 8 Al at 2.84 Å

* * *

LiAlAsO4 polymorphs (±5 kJ/mol)

A) C2, 84.8 Å³ per formula unit, relative energy 31.0 kJ/mol
   Li: 4 O at 2.04–2.13 Å
   Al: 4 O at 1.76 Å
   As: 4 O at 1.74–1.86 Å
   O: 1 Al at 1.76 Å, 1 As at 1.86 Å, 1 Li at 2.04 Å
   O: 1 As at 1.74 Å, 1 Al at 1.76 Å, 1 Li at 2.13 Å

B) P1, 94.4 Å³ per formula unit, relative energy 0.0 kJ/mol
   Li: 4 O at 1.90–1.96 Å
   Al: 4 O at 1.74–1.78 Å
   As: 4 O at 1.73–1.84 Å
   O: 1 As at 1.73 Å, 1 Al at 1.76 Å, 1 Li at 1.96 Å
   O: 1 As at 1.74 Å, 1 Al at 1.78 Å, 1 Li at 1.90 Å
   O: 1 Al at 1.76 Å, 1 As at 1.83 Å, 1 Li at 1.92 Å
   O: 1 Al at 1.74 Å, 1 As at 1.84 Å, 1 Li at 1.96 Å

* * *

LiAlFeO4 polymorphs

A) P4_322, 65.1 Å³ per formula unit, energy above the lowest 11.3 kJ/mol; a = 5.556 Å, c = 8.430 Å
   Li (0.500, 0.734, 0.000): 6 O at 1.96–2.21 Å
   Al (0.766, 0.766, 0.625): 4 O at 1.78 Å
   Fe (0.730, 0.000, 0.250): 6 O at 1.81–2.08 Å
   O (0.504, 0.767, 0.262): 1 Al at 1.78 Å, 1 Fe at 1.81 Å, 2 Li at 1.96–2.21 Å
   O (0.765, 0.980, 0.004): 1 Al at 1.79 Å, 2 Fe at 1.91–2.08 Å, 1 Li at 2.01 Å
B) Pnma, 63.5 Å³ per formula unit, energy above the lowest 0.0 kJ/mol; a = 9.127 Å, b = 2.824 Å, c = 9.849 Å
   Li (0.085, 0.750, 0.127): 4 O at 1.91–2.17 Å
   Al (0.001, 0.750, 0.627): 6 O at 1.83–1.93 Å
   Fe (0.225, 0.250, 0.850): 6 O at 1.83–1.95 Å
   O (0.106, 0.750, 0.463): 3 Al at 1.88–1.93 Å, 1 Fe at 1.91 Å
   O (0.134, 0.750, 0.939): 2 Fe at 1.86 Å, 1 Li at 1.91 Å
   O (0.084, 0.250, 0.718): 2 Al at 1.83 Å, 1 Fe at 1.83 Å, 1 Li at 2.17 Å
   O (0.167, 0.250, 0.257): 1 Al at 1.91 Å, 2 Fe at 1.95 Å, 2 Li at 2.05 Å
C) P2_1/c, 65.6 Å³ per formula unit, energy above the lowest 1.3 kJ/mol; a = 2.871 Å, b = 9.902 Å, c = 9.230 Å, β = 92.1 °
   Li (0.689, 0.627, 0.918): 5 O at 1.92–2.38 Å
   Al (0.761, 0.127, 0.995): 6 O at 1.83–1.99 Å
   Fe (0.245, 0.349, 0.772): 6 O at 1.76–2.17 Å
   O (0.739, 0.962, 0.897): 3 Al at 1.87–1.99 Å, 1 Fe at 1.92 Å
   O (0.688, 0.438, 0.867): 2 Fe at 1.76–2.06 Å, 2 Li at 1.92–2.38 Å
   O (0.255, 0.212, 0.909): 2 Al at 1.83–1.85 Å, 1 Fe at 1.85 Å, 1 Li at 2.26 Å
   O (0.198, 0.754, 0.844): 2 Fe at 1.89–2.17 Å, 1 Al at 1.90 Å, 2 Li at 1.99–2.06 Å

* * *

LiAlGeO4 polymorphs (±1.1 kcal/mol)

a) R3, 82.9 Å³ per formula unit, relative energy 0.0 kcal/mol
   Li: 4 O at 1.92–1.96 Å
   Al: 4 O at 1.74–1.77 Å
   Ge: 4 O at 1.73–1.75 Å
   O: 1 Ge at 1.73–1.75 Å, 1 Al at 1.74–1.77 Å, 1 Li at 1.92–1.96 Å

b) R-3, 82.6 Å³ per formula unit, relative energy 5.1 kcal/mol
   Li: 4 O at 1.89–2.01 Å
   Al: 4 O at 1.72–1.79 Å
   Ge: 4 O at 1.72–1.78 Å
   O: 0 to 2 Al at 1.72–1.79 Å, 1 Li at 1.89–2.01 Å, 0 to 2 Ge at 1.72–1.78 Å

* * *

LiAlH2Si2O7 polymorphs (±7 meV/atom)

1) P1, 143.7 Å³ per formula unit, energy above the lowest 572 meV/atom
   Li: 4 O at 1.77–2.35 Å
   Al: 5 O at 1.75–2.10 Å, 0 to 1 H at 1.57 Å
   Si: 3 to 5 O at 1.55–1.88 Å, 0 to 1 H at 1.45 Å
   H: 0 to 1 Al at 1.57 Å, 0 to 1 O at 0.96 Å, 0 to 1 Si at 1.45 Å
   O: 0 to 2 Si at 1.55–1.88 Å, 0 to 2 Al at 1.75–2.10 Å, 0 to 2 Li at 1.77–2.35 Å, 0 to 1 H at 0.96 Å, 0 to 1 O at 1.47–1.49 Å
2) P1, 145.5 Å³ per formula unit, energy above the lowest 0 meV/atom
   Li: 4 O at 1.92–2.00 Å
   Al: 4 O at 1.71–1.76 Å
   Si: 4 O at 1.58–1.63 Å
   H: 1 O at 0.97 Å
   O: 0 to 2 H at 0.97 Å, 0 to 1 Li at 1.92–2.00 Å, 0 to 2 Si at 1.58–1.63 Å, 0 to 1 Al at 1.71–1.76 Å
3) P1, 146.4 Å³ per formula unit, energy above the lowest 90 meV/atom
   Li: 4 O at 1.87–2.13 Å
   Al: 4 O at 1.72–1.82 Å
   Si: 4 to 5 O at 1.56–1.81 Å
   H: 1 O at 0.96–0.99 Å
   O: 0 to 2 Si at 1.56–1.81 Å, 0 to 1 Al at 1.72–1.82 Å, 0 to 1 Li at 1.87–2.13 Å, 0 to 2 H at 0.96–0.99 Å